Relaxed crystal structures (calculated, from a machine-learned potential, ±1.2 kcal/mol per atom)

CaCd
Space group Pm-3m (No. 221), 2 atoms in the conventional cell
Cell: a = 3.810 Å
Ca ×1 at 0.5000 0.5000 0.5000
Cd ×1 at 0.0000 0.0000 0.0000
Volume 55.3 Å³ per formula unit, formation energy -14 kcal/mol
Same arrangement of atoms: MgC, BeTi, PrAg, AcAg

---

YTi2Ga4
Space group I4/mmm (No. 139), 14 atoms in the conventional cell
Cell: a = 6.710 Å, c = 5.475 Å
Y ×2 at 0.5000 0.5000 0.5000
Ti ×4 at 0.0000 0.5000 0.2500
Ga ×8 at 0.6970 0.3030 0.0000
Volume 123.3 Å³ per formula unit, formation energy -97 kcal/mol
Same arrangement of atoms: ScV2Ga4, TbTi2Ga4, DyTi2Ga4, HoTi2Ga4

---

Mn3RhN
Space group Pm-3m (No. 221), 5 atoms in the conventional cell
Cell: a = 3.926 Å
Mn ×3 at 0.5000 0.5000 0.0000
Rh ×1 at 0.0000 0.0000 0.0000
N ×1 at 0.5000 0.5000 0.5000
Volume 60.5 Å³ per formula unit, formation energy -40 kcal/mol
Same arrangement of atoms: La3SnC, VRu3C, Cu3PdN, Mn3SnC

---

PdH8C2NCl3
Space group C2/c (No. 15), 60 atoms in the conventional cell
Cell: a = 7.659 Å, b = 12.928 Å, c = 7.093 Å, β = 90.61 °
H ×8 at 0.8191 0.7388 0.6702
H ×8 at 0.8552 0.6396 0.4983
H ×8 at 0.9842 0.7377 0.9620
H ×8 at 0.9087 0.5790 0.8111
Pd ×4 at 0.5000 0.5000 0.0000
C ×8 at 0.9156 0.6903 0.6024
N ×4 at 0.0000 0.6261 0.7500
Cl ×4 at 0.0000 0.8861 0.2500
Cl ×8 at 0.7548 0.5734 0.1125
Volume 175.6 Å³ per formula unit, formation energy -148 kcal/mol

---

MgTi11O20
Space group Cm (No. 8), 64 atoms in the conventional cell
Cell: a = 7.564 Å, b = 19.853 Å, c = 5.265 Å, β = 110.84 °
Mg ×2 at 0.0288 0.5000 0.6194
Ti ×4 at 0.1910 0.4068 0.2660
Ti ×4 at 0.6982 0.4054 0.2715
Ti ×4 at 0.5571 0.3446 0.7301
Ti ×4 at 0.0569 0.3437 0.7285
Ti ×2 at 0.0290 0.0000 0.6025
Ti ×4 at 0.7226 0.2500 0.3909
O ×2 at 0.2514 0.5000 0.4635
O ×2 at 0.2337 0.0000 0.4785
O ×4 at 0.5103 0.2504 0.5423
O ×4 at 0.1518 0.3182 0.1035
O ×4 at 0.6429 0.3144 0.0818
O ×4 at 0.5935 0.4351 0.8843
O ×4 at 0.1046 0.4333 0.9231
O ×4 at 0.2872 0.3402 0.6202
O ×4 at 0.7734 0.3398 0.6247
O ×4 at 0.4666 0.4101 0.3707
O ×4 at 0.9724 0.4089 0.3803
Volume 369.5 Å³ per formula unit, formation energy -2361 kcal/mol

---

Mn3VP6O24
Space group R3 (No. 146), 102 atoms in the conventional cell
Cell: a = 8.068 Å, c = 21.277 Å
Mn ×3 at 0.3333 0.6667 0.8064
Mn ×3 at 0.6667 0.3333 0.6872
Mn ×3 at 0.6667 0.3333 0.9809
V ×3 at 0.0000 0.0000 0.8633
P ×9 at 0.0021 0.2866 0.7488
P ×9 at 0.6103 0.9473 0.9178
O ×9 at 0.2478 0.4499 0.9701
O ×9 at 0.1360 0.5012 0.7536
O ×9 at 0.7978 0.2414 0.7367
O ×9 at 0.0011 0.1874 0.8105
O ×9 at 0.5224 0.8598 0.8549
O ×9 at 0.8284 0.0239 0.9112
O ×9 at 0.5747 0.1117 0.9306
O ×9 at 0.1302 0.9130 0.6971
Volume 399.8 Å³ per formula unit, formation energy -1673 kcal/mol
Same arrangement of atoms: MgCr3S6O24, Mn3CrP6O24, NbSb3P6O24, Fe3NbP6O24

---

Ba2ScReO6
Space group Fm-3m (No. 225), 40 atoms in the conventional cell
Cell: a = 8.134 Å
Ba ×8 at 0.2500 0.2500 0.7500
Sc ×4 at 0.5000 0.0000 0.5000
Re ×4 at 0.5000 0.0000 0.0000
O ×24 at 0.2421 0.0000 0.5000
Volume 134.5 Å³ per formula unit, formation energy -687 kcal/mol
Same arrangement of atoms: RbK2AsBr6, Ba2CdMoO6, K2NaScCl6, Cs2HgAsCl6

---

EuAlGe
Space group I4_1md (No. 109), 12 atoms in the conventional cell
Cell: a = 4.335 Å, c = 14.853 Å
Eu ×4 at 0.5000 0.5000 0.8324
Al ×4 at 0.0000 0.0000 0.9152
Ge ×4 at 0.5000 0.5000 0.2491
Volume 69.8 Å³ per formula unit, formation energy -40 kcal/mol
Same arrangement of atoms: ThNiSi, LaAlGe, LaPtSi, PrIrP

---

Relaxed crystal structure

### YPd2In
Space group Fm-3m (No. 225), 16 atoms in the conventional cell
Cell: a = 6.678 Å
Y ×4 at 0.5000 0.0000 0.5000
In ×4 at 0.5000 0.0000 0.0000
Pd ×8 at 0.2500 0.2500 0.7500
Volume 74.5 Å³ per formula unit, formation energy -84 kcal/mol